Mixtures of solids and their lowest-energy products at 0 K (calculated)

PbF2 + RbF → RbPbF3
Formation energies (kJ/mol): PbF2 -672; RbF -558; RbPbF3 -1238.
ΔE = 1×(-1238) − 1×(-672) − 1×(-558) = -8 ± 4 kJ/mol

TiO2 + PuO2: no products of lower energy found

3 WSe2 + 4 Np → 3 W + 2 Np2Se3
Formation energies (kJ/mol): WSe2 -184.0; Np 0.0; W 0.0; Np2Se3 -869.3.
ΔE = 3×(0.0) + 2×(-869.3) − 3×(-184.0) − 4×(0.0) ≈ -1187 ± 50 kJ/mol

---

PbF2 + Ir: no products of lower energy found
AsF5 + HF: no products of lower energy found
PdS2 + Pb -> PbS + PdS   -21 ± 3 kcal/mol
WF6 + 2 Bi -> W + 2 BiF3   -8 ± 4 kcal/mol
2 CrI3 + 3 Be -> 2 Cr + 3 BeI2   -42 ± 5 kcal/mol
PbSe + Dy2Se3: no products of lower energy found
ScBr3 + WBr6: no products of lower energy found
Pr2O3 + Np2O5 -> 2 NpO2 + 2 PrO2   -15 ± 5 kcal/mol

---

PbF2 + PtF4 = PbPtF6
Formation energies (kJ/mol): PbF2 -672; PtF4 -605; PbPtF6 -1381.
ΔE = 1×(-1381) − 1×(-672) − 1×(-605) = -104 ± 6 kJ/mol

NaI + TiI4: no products of lower energy found

Bi2Te3 + 2 Dy = 2 Bi + Dy2Te3
Formation energies (kJ/mol): Bi2Te3 -83; Dy 0; Bi 0; Dy2Te3 -797.
ΔE = 2×(0) + 1×(-797) − 1×(-83) − 2×(0) = -714 ± 30 kJ/mol

Ac2O3 + Ru: no products of lower energy found

Al2Se3 + 2 Er = 2 Al + Er2Se3
Formation energies (kJ/mol): Al2Se3 -508; Er 0; Al 0; Er2Se3 -1042.
ΔE = 2×(0) + 1×(-1042) − 1×(-508) − 2×(0) = -534 ± 30 kJ/mol

CrN + GaN: no products of lower energy found

RuO2 + CuO: no products of lower energy found

SnBr2 + PrBr3: no products of lower energy found

---

Pb2OF2 polymorphs (±7 meV/atom)

1) P1, 95.5 Å³ per formula unit, energy above the lowest 67 meV/atom; a = 5.604 Å, b = 5.753 Å, c = 6.059 Å, α = 102.1 °, β = 90.3 °, γ = 90.0 °
   Pb: 1 to 2 O at 2.17–2.24 Å, 3 to 4 F at 2.40–2.80 Å
   O: 3 Pb at 2.17–2.24 Å
   F: 3 to 4 Pb at 2.40–2.80 Å

2) P4_2/nmc, 92.6 Å³ per formula unit, energy above the lowest 0 meV/atom; a = 8.084 Å, c = 5.668 Å
   Pb: 2 O at 2.20–2.44 Å, 4 F at 2.49–2.60 Å
   O: 4 Pb at 2.20–2.44 Å
   F: 4 Pb at 2.49–2.60 Å

3) P1, 91.4 Å³ per formula unit, energy above the lowest 78 meV/atom; a = 6.823 Å, b = 7.365 Å, c = 7.401 Å, α = 87.7 °, β = 87.1 °, γ = 79.9 °
   Pb: 1 to 3 O at 2.11–2.68 Å, 2 to 5 F at 2.28–2.92 Å
   O: 3 to 4 Pb at 2.11–2.68 Å
   F: 2 to 4 Pb at 2.28–2.92 Å